# Crystal structures (computed, from a machine-learned potential, ±3 kJ/mol per atom)

Rb3TmS3O12
Space group Cc (No. 9), 76 atoms in the conventional cell
Cell: a = 10.498 Å, b = 15.118 Å, c = 9.248 Å, β = 124.43 °
Rb ×4; neighbours 8 O at 2.79–3.30 Å
Rb ×4; neighbours 11 O at 2.83–3.71 Å
Rb ×4; neighbours 10 O at 2.87–3.75 Å
Tm ×4; neighbours 7 O at 2.18–2.43 Å
S ×4; neighbours 4 O at 1.46–1.49 Å
S ×4; neighbours 4 O at 1.45–1.49 Å
S ×4; neighbours 4 O at 1.46–1.50 Å
O ×4; neighbours 1 S at 1.49 Å, 1 Tm at 2.25 Å, 2 Rb at 2.94–3.62 Å
O ×4; neighbours 1 S at 1.46 Å, 3 Rb at 2.84–3.00 Å
O ×4; neighbours 1 S at 1.49 Å, 1 Tm at 2.18 Å, 2 Rb at 3.71–3.75 Å
O ×4; neighbours 1 S at 1.46 Å, 3 Rb at 2.80–3.04 Å
O ×4; neighbours 1 S at 1.45 Å, 3 Rb at 2.88–3.07 Å
O ×4; neighbours 1 S at 1.48 Å, 1 Tm at 2.29 Å, 2 Rb at 2.96–3.69 Å
O ×4; neighbours 1 S at 1.48 Å, 1 Tm at 2.35 Å, 1 Rb at 2.79 Å
O ×4; neighbours 1 S at 1.49 Å, 1 Tm at 2.43 Å, 3 Rb at 2.93–3.54 Å
O ×4; neighbours 1 S at 1.46 Å, 3 Rb at 2.83–3.15 Å
O ×4; neighbours 1 S at 1.50 Å, 1 Tm at 2.22 Å, 2 Rb at 2.92–3.53 Å
O ×4; neighbours 1 S at 1.46 Å, 3 Rb at 2.87–2.92 Å
O ×4; neighbours 1 S at 1.49 Å, 1 Tm at 2.27 Å, 2 Rb at 3.13–3.17 Å
Volume 302.6 Å³ per formula unit, formation energy −4198 kJ/mol

---

RbTmS2O9
Space group P2_1/c (No. 14), 52 atoms in the conventional cell
Cell: a = 9.717 Å, b = 8.847 Å, c = 10.174 Å, β = 118.34 °
Rb ×4; neighbours 11 O at 2.74–3.65 Å
Tm ×4; neighbours 9 O at 2.29–2.67 Å
S ×4; neighbours 4 O at 1.47 Å
S ×4; neighbours 4 O at 1.46–1.48 Å
O ×4; neighbours 1 S at 1.48 Å, 1 Tm at 2.36 Å, 1 Rb at 2.92 Å
O ×4; neighbours 1 S at 1.47 Å, 1 Tm at 2.32 Å, 1 Rb at 3.01 Å
O ×4; neighbours 1 S at 1.46 Å, 1 Tm at 2.31 Å, 1 Rb at 2.99 Å
O ×4; neighbours 1 S at 1.47 Å, 1 Tm at 2.45 Å, 1 Rb at 2.75 Å
O ×4; neighbours 1 Tm at 2.67 Å, 1 Rb at 3.40 Å
O ×4; neighbours 1 S at 1.48 Å, 1 Tm at 2.36 Å, 1 Rb at 2.89 Å
O ×4; neighbours 1 S at 1.47 Å, 1 Tm at 2.46 Å, 1 Rb at 2.74 Å
O ×4; neighbours 1 S at 1.47 Å, 1 Tm at 2.29 Å, 2 Rb at 3.06–3.65 Å
O ×4; neighbours 1 S at 1.47 Å, 1 Tm at 2.29 Å, 2 Rb at 3.06–3.61 Å
Volume 192.5 Å³ per formula unit, formation energy −2497 kJ/mol

---

Rb3VS2O10
Space group P2/c (No. 13), 64 atoms in the conventional cell
Cell: a = 11.560 Å, b = 8.329 Å, c = 11.995 Å, β = 109.17 °
Rb ×4; neighbours 10 O at 2.83–3.37 Å
Rb ×4; neighbours 11 O at 2.86–3.51 Å
Rb ×2; neighbours 8 O at 2.88–3.00 Å
Rb ×2; neighbours 8 O at 2.77–3.21 Å
V ×4; neighbours 5 O at 1.61–2.07 Å
S ×4; neighbours 4 O at 1.44–1.52 Å
S ×4; neighbours 4 O at 1.46–1.54 Å
O ×4; neighbours 1 S at 1.45 Å, 3 Rb at 2.88–2.96 Å
O ×4; neighbours 1 S at 1.46 Å, 4 Rb at 2.88–3.51 Å
O ×4; neighbours 1 S at 1.54 Å, 1 V at 1.94 Å, 2 Rb at 2.97–3.38 Å
O ×4; neighbours 1 S at 1.44 Å, 3 Rb at 2.83–3.21 Å
O ×4; neighbours 1 V at 1.61 Å, 2 Rb at 2.88–3.33 Å
O ×4; neighbours 1 S at 1.46 Å, 3 Rb at 2.86–2.93 Å
O ×4; neighbours 1 S at 1.51 Å, 1 V at 2.05 Å, 2 Rb at 2.97–3.19 Å
O ×4; neighbours 1 V at 1.63 Å, 3 Rb at 2.87–3.00 Å
O ×4; neighbours 1 S at 1.52 Å, 1 V at 2.07 Å, 3 Rb at 2.96–3.37 Å
O ×4; neighbours 1 S at 1.46 Å, 4 Rb at 2.77–3.39 Å
Volume 272.7 Å³ per formula unit, formation energy −3256 kJ/mol

---

RbVSO6
Space group P2_12_12_1 (No. 19), 36 atoms in the conventional cell
Cell: a = 5.552 Å, b = 8.842 Å, c = 10.615 Å
Rb ×4; neighbours 12 O at 2.83–3.71 Å
V ×4; neighbours 6 O at 1.59–2.44 Å
S ×4; neighbours 4 O at 1.44–1.53 Å
O ×4; neighbours 1 S at 1.53 Å, 1 V at 2.01 Å, 2 Rb at 3.01 Å
O ×4; neighbours 1 S at 1.51 Å, 1 V at 2.07 Å, 2 Rb at 2.87–2.95 Å
O ×4; neighbours 1 V at 1.59 Å, 2 Rb at 3.18–3.37 Å
O ×4; neighbours 1 S at 1.45 Å, 1 V at 2.44 Å, 2 Rb at 3.15–3.23 Å
O ×4; neighbours 2 V at 1.71–1.87 Å, 1 Rb at 3.50 Å
O ×4; neighbours 1 S at 1.44 Å, 3 Rb at 2.83–3.71 Å
Volume 130.3 Å³ per formula unit, formation energy −1817 kJ/mol

---

Rb2WSO4
Space group R-3m (No. 166), 48 atoms in the conventional cell
Cell: a = 6.076 Å, c = 34.476 Å
Rb ×6; neighbours 6 O at 2.89–3.52 Å, 4 S at 3.41–3.56 Å
Rb ×6; neighbours 10 O at 2.87–3.31 Å
W ×6; neighbours 3 O at 1.76 Å, 1 S at 2.24 Å
S ×6; neighbours 1 W at 2.24 Å, 4 Rb at 3.41–3.56 Å
O ×18; neighbours 1 W at 1.76 Å, 4 Rb at 2.87–3.15 Å
O ×6; neighbours 4 Rb at 3.31–3.52 Å
Volume 183.7 Å³ per formula unit, formation energy −1117 kJ/mol
Same arrangement of atoms: Rb2MoSO4

---

Rb2ZnS2O14
Space group P1 (No. 1), 38 atoms in the conventional cell
Cell: a = 6.007 Å, b = 8.012 Å, c = 14.104 Å, α = 93.76 °, β = 95.57 °, γ = 90.54 °
Rb ×1; neighbours 11 O at 2.85–3.75 Å
Rb ×1; neighbours 10 O at 2.83–3.60 Å
Rb ×1; neighbours 9 O at 2.79–3.43 Å
Rb ×1; neighbours 11 O at 2.78–3.64 Å
Zn ×1; neighbours 5 O at 1.98–2.15 Å
Zn ×1; neighbours 4 O at 1.92–2.02 Å
S ×1; neighbours 4 O at 1.44–1.49 Å
S ×1; neighbours 4 O at 1.44–1.51 Å
S ×1; neighbours 4 O at 1.44–1.51 Å
S ×1; neighbours 4 O at 1.44–1.50 Å
O ×1; neighbours 1 S at 1.49 Å, 1 Zn at 2.06 Å, 2 Rb at 3.30–3.43 Å
O ×1; neighbours 1 S at 1.44 Å, 2 Rb at 2.86–3.00 Å
O ×1; neighbours 1 S at 1.44 Å, 2 Rb at 2.85–3.05 Å
O ×1; neighbours 1 S at 1.49 Å, 1 Zn at 2.15 Å, 1 Rb at 2.79 Å
O ×1; neighbours 1 S at 1.50 Å, 1 Zn at 2.04 Å, 1 Rb at 2.98 Å
O ×1; neighbours 1 S at 1.50 Å, 3 Rb at 3.21–3.26 Å
O ×1; neighbours 1 S at 1.50 Å, 3 Rb at 2.99–3.20 Å
O ×1; neighbours 1 S at 1.49 Å, 1 Zn at 1.95 Å, 1 Rb at 2.89 Å
O ×1; neighbours 1 O at 1.33 Å, 1 Rb at 2.94 Å
O ×1; neighbours 1 O at 1.21 Å, 2 Rb at 3.25–3.75 Å
O ×1; neighbours 1 O at 1.20 Å, 2 Rb at 3.41–3.64 Å
O ×1; neighbours 1 O at 1.33 Å, 2 Rb at 2.90–2.96 Å
O ×1; neighbours 1 S at 1.44 Å, 3 Rb at 2.83–3.60 Å
O ×1; neighbours 1 S at 1.51 Å, 1 Rb at 2.96 Å
O ×1; neighbours 1 S at 1.51 Å, 1 Rb at 2.97 Å
O ×1; neighbours 1 S at 1.44 Å, 2 Rb at 2.78–2.89 Å
O ×1; neighbours 1 O at 1.33 Å, 1 Zn at 1.92 Å, 1 Rb at 2.80 Å
O ×1; neighbours 1 O at 1.20 Å, 1 Rb at 3.28 Å
O ×1; neighbours 1 O at 1.21 Å, 1 Rb at 3.61 Å
O ×1; neighbours 1 O at 1.33 Å, 2 Zn at 1.98–2.02 Å
O ×1; neighbours 1 O at 1.21 Å
O ×1; neighbours 1 O at 1.21 Å, 2 Rb at 3.41–3.55 Å
O ×1; neighbours 1 O at 1.20 Å, 1 Rb at 3.53 Å
O ×1; neighbours 1 O at 1.20 Å, 1 Rb at 3.52 Å
O ×1; neighbours 1 S at 1.49 Å, 1 Zn at 2.05 Å, 1 Rb at 3.05 Å
O ×1; neighbours 1 S at 1.44 Å, 2 Rb at 2.87–3.05 Å
O ×1; neighbours 1 S at 1.44 Å, 2 Rb at 2.87–3.01 Å
O ×1; neighbours 1 S at 1.49 Å, 1 Zn at 1.94 Å
Volume 337.1 Å³ per formula unit, formation energy −2137 kJ/mol

---

RbSbO3
Space group Pm-3m (No. 221), 5 atoms in the conventional cell
Cell: a = 3.984 Å
Rb ×1; neighbours 12 O at 2.82 Å
Sb ×1; neighbours 6 O at 1.99 Å
O ×3; neighbours 2 Sb at 1.99 Å, 4 Rb at 2.82 Å
Volume 63.2 Å³ per formula unit, formation energy −807 kJ/mol
Same arrangement of atoms: KPuO3, CsNpO3, SrFeO3, CsPbF3

---

Rb3Sb5O14
Space group Pbam (No. 55), 88 atoms in the conventional cell
Cell: a = 7.164 Å, b = 24.399 Å, c = 7.326 Å
Rb ×4; neighbours 11 O at 2.64–3.70 Å
Rb ×4; neighbours 14 O at 2.61–3.73 Å
Rb ×4; neighbours 13 O at 2.86–3.68 Å
Sb ×8; neighbours 6 O at 1.90–2.06 Å
Sb ×4; neighbours 6 O at 1.91–2.17 Å
Sb ×4; neighbours 6 O at 1.93–2.02 Å
Sb ×4; neighbours 6 O at 1.91–2.07 Å
O ×8; neighbours 2 Sb at 1.92–2.06 Å, 3 Rb at 3.07–3.22 Å
O ×4; neighbours 3 Sb at 2.01–2.17 Å, 2 Rb at 3.46–3.66 Å
O ×8; neighbours 2 Sb at 1.91–1.98 Å, 3 Rb at 2.96–3.52 Å
O ×4; neighbours 2 Sb at 1.90 Å, 2 Rb at 2.64–3.08 Å
O ×8; neighbours 2 Sb at 1.93–2.02 Å, 3 Rb at 3.09–3.73 Å
O ×8; neighbours 2 Sb at 1.94–1.99 Å, 2 Rb at 3.00–3.11 Å
O ×4; neighbours 2 Sb at 1.93 Å, 3 Rb at 2.61–3.68 Å
O ×4; neighbours 3 Sb at 1.99–2.13 Å, 2 Rb at 3.70 Å
O ×4; neighbours 2 Sb at 1.91–1.95 Å, 3 Rb at 2.86–3.72 Å
O ×4; neighbours 2 Sb at 1.99 Å, 4 Rb at 3.08–3.72 Å
Volume 320.1 Å³ per formula unit, formation energy −3783 kJ/mol